# Crystal structures (calculated, from a machine-learned potential, ±0.03 eV per atom)

La5Sm3Cr6Fe2O20
Space group P1 (No. 1), 144 atoms in the conventional cell
Cell: a = 10.774 Å, b = 10.919 Å, c = 16.971 Å, α = 72.91 °, β = 71.53 °, γ = 89.97 °
La: neighbours 9 to 10 O at 2.34–3.41 Å
Sm: neighbours 9 O at 2.30–3.23 Å
Cr: neighbours 4 to 6 O at 1.94–2.11 Å
Fe: neighbours 4 O at 1.88–2.14 Å
O: neighbours 0 to 2 Cr at 1.94–2.11 Å, 0 to 4 La at 2.34–3.41 Å, 0 to 4 Sm at 2.30–3.23 Å, 0 to 2 Fe at 1.88–2.14 Å
Volume 450.1 Å³ per formula unit, formation energy -101.62 eV per formula unit

---

Li4Mn2Cr3Fe3O16
Space group P1 (No. 1), 28 atoms in the conventional cell
Cell: a = 5.774 Å, b = 5.779 Å, c = 9.237 Å, α = 90.03 °, β = 90.50 °, γ = 119.85 °
Li ×1; neighbours 4 O at 1.91–1.98 Å
Li ×1; neighbours 4 O at 1.75–1.98 Å
Li ×1; neighbours 4 O at 1.75–1.99 Å
Li ×1; neighbours 4 O at 1.91–1.96 Å
Mn ×1; neighbours 6 O at 1.91–1.97 Å
Mn ×1; neighbours 6 O at 1.90–1.99 Å
Cr ×1; neighbours 6 O at 1.82–2.09 Å
Cr ×1; neighbours 6 O at 1.93–2.01 Å
Cr ×1; neighbours 6 O at 1.81–2.11 Å
Fe ×1; neighbours 6 O at 1.95–2.14 Å
Fe ×1; neighbours 6 O at 1.94–2.20 Å
Fe ×1; neighbours 6 O at 1.94–2.06 Å
O ×1; neighbours 1 Li at 1.94 Å, 1 Mn at 1.94 Å, 1 Fe at 1.95 Å, 1 Cr at 2.11 Å
O ×1; neighbours 1 Li at 1.94 Å, 1 Mn at 1.94 Å, 2 Cr at 1.96–1.99 Å
O ×1; neighbours 2 Cr at 1.85–1.94 Å, 1 Li at 1.91 Å, 1 Fe at 1.97 Å
O ×1; neighbours 1 Li at 1.75 Å, 2 Cr at 1.85–1.93 Å, 1 Fe at 1.95 Å
O ×1; neighbours 1 Li at 1.75 Å, 1 Cr at 1.85 Å, 2 Fe at 1.94 Å
O ×1; neighbours 1 Mn at 1.92 Å, 1 Li at 1.93 Å, 1 Cr at 2.01 Å, 1 Fe at 2.06 Å
O ×1; neighbours 1 Cr at 1.82 Å, 1 Li at 1.96 Å, 1 Mn at 1.97 Å, 1 Fe at 2.14 Å
O ×1; neighbours 1 Li at 1.91 Å, 1 Mn at 1.92 Å, 1 Cr at 1.96 Å, 1 Fe at 2.01 Å
O ×1; neighbours 1 Li at 1.92 Å, 1 Mn at 1.97 Å, 2 Cr at 1.99–2.01 Å
O ×1; neighbours 1 Mn at 1.91 Å, 1 Li at 1.99 Å, 2 Fe at 2.00–2.02 Å
O ×1; neighbours 1 Cr at 1.81 Å, 1 Li at 1.98 Å, 1 Mn at 1.99 Å, 1 Fe at 2.20 Å
O ×1; neighbours 1 Mn at 1.92 Å, 1 Li at 1.92 Å, 1 Cr at 1.95 Å, 1 Fe at 2.03 Å
O ×1; neighbours 1 Cr at 1.85 Å, 1 Li at 1.92 Å, 2 Fe at 1.96 Å
O ×1; neighbours 1 Mn at 1.93 Å, 1 Li at 1.94 Å, 1 Fe at 1.95 Å, 1 Cr at 2.09 Å
O ×1; neighbours 1 Mn at 1.90 Å, 1 Li at 1.91 Å, 2 Fe at 1.99–2.02 Å
O ×1; neighbours 1 Mn at 1.90 Å, 1 Li at 1.98 Å, 1 Cr at 2.00 Å, 1 Fe at 2.02 Å
Volume 267.3 Å³ per formula unit, formation energy -55.68 eV per formula unit

---

Li10Mn3Cr3Fe2O16
Space group P1 (No. 1), 34 atoms in the conventional cell
Cell: a = 5.804 Å, b = 5.912 Å, c = 9.759 Å, α = 90.99 °, β = 90.75 °, γ = 119.13 °
Li ×1; neighbours 6 O at 2.02–2.26 Å
Li ×1; neighbours 6 O at 1.91–2.46 Å
Li ×1; neighbours 6 O at 1.90–2.46 Å
Li ×1; neighbours 5 O at 1.97–2.39 Å
Li ×1; neighbours 4 O at 1.93–2.07 Å
Li ×1; neighbours 6 O at 2.02–2.23 Å
Li ×1; neighbours 6 O at 1.92–2.49 Å
Li ×1; neighbours 4 O at 1.81–1.84 Å
Li ×1; neighbours 4 O at 1.81–1.85 Å
Li ×1; neighbours 5 O at 1.95–2.31 Å
Mn ×1; neighbours 6 O at 1.93–2.19 Å
Mn ×1; neighbours 6 O at 1.93–2.23 Å
Mn ×1; neighbours 6 O at 1.94–2.26 Å
Cr ×1; neighbours 6 O at 2.00–2.02 Å
Cr ×1; neighbours 6 O at 2.00–2.03 Å
Cr ×1; neighbours 6 O at 2.00–2.02 Å
Fe ×1; neighbours 6 O at 2.03–2.22 Å
Fe ×1; neighbours 6 O at 2.02–2.32 Å
O ×1; neighbours 3 Li at 1.81–2.46 Å, 1 Mn at 1.95 Å, 1 Cr at 2.03 Å, 1 Fe at 2.22 Å
O ×1; neighbours 3 Li at 1.95–2.05 Å, 2 Cr at 2.02 Å, 1 Fe at 2.09 Å
O ×1; neighbours 3 Li at 1.85–2.31 Å, 1 Mn at 1.94 Å, 1 Cr at 2.01 Å, 1 Fe at 2.18 Å
O ×1; neighbours 1 Mn at 1.93 Å, 3 Li at 1.93–2.13 Å, 1 Cr at 2.00 Å, 1 Fe at 2.18 Å
O ×1; neighbours 3 Li at 1.98–2.07 Å, 2 Cr at 2.00 Å, 1 Mn at 2.19 Å
O ×1; neighbours 3 Li at 1.92–2.02 Å, 1 Mn at 1.97 Å, 1 Cr at 2.00 Å, 1 Fe at 2.17 Å
O ×1; neighbours 4 Li at 1.84–2.46 Å, 1 Fe at 2.02 Å, 2 Cr at 2.02 Å
O ×1; neighbours 3 Li at 1.83–2.19 Å, 2 Mn at 1.95–2.26 Å, 1 Fe at 2.03 Å
O ×1; neighbours 3 Li at 1.94–2.02 Å, 1 Mn at 1.94 Å, 1 Cr at 2.02 Å, 1 Fe at 2.18 Å
O ×1; neighbours 4 Li at 1.81–2.49 Å, 2 Cr at 2.00 Å, 1 Mn at 2.19 Å
O ×1; neighbours 4 Li at 1.82–2.37 Å, 2 Mn at 1.95–2.23 Å, 1 Cr at 2.01 Å
O ×1; neighbours 4 Li at 1.82–2.39 Å, 1 Mn at 1.94 Å, 1 Cr at 2.02 Å, 1 Fe at 2.32 Å
O ×1; neighbours 2 Mn at 1.95–2.23 Å, 1 Cr at 2.01 Å, 3 Li at 2.03–2.07 Å
O ×1; neighbours 1 Mn at 1.95 Å, 3 Li at 1.96–2.08 Å, 1 Cr at 2.00 Å, 1 Fe at 2.20 Å
O ×1; neighbours 3 Li at 1.90–2.06 Å, 2 Mn at 1.93–2.20 Å, 1 Fe at 2.04 Å
O ×1; neighbours 3 Li at 1.81–2.34 Å, 1 Mn at 1.99 Å, 1 Cr at 2.00 Å, 1 Fe at 2.19 Å
Volume 292.3 Å³ per formula unit, formation energy -71.47 eV per formula unit

---

# Polymorphs of CrFe2O5 (±1.2 kcal/mol)

A) C2/c, 79.5 Å³ per formula unit, energy above the lowest 0.0 kcal/mol
   Cr: 6 O at 1.86–1.94 Å
   Fe: 6 O at 1.89–2.19 Å
   O: 1 Cr at 1.86 Å, 2 Fe at 1.89–1.93 Å
   O: 1 Cr at 1.94 Å, 3 Fe at 1.96–2.19 Å
   O: 2 Cr at 1.94 Å, 2 Fe at 2.15 Å

B) Cmc2_1, 87.5 Å³ per formula unit, energy above the lowest 5.2 kcal/mol
   Cr: 6 O at 1.76–2.07 Å
   Fe: 6 O at 1.89–2.22 Å
   Fe: 6 O at 1.92–2.18 Å
   O: 3 Fe at 1.92–2.22 Å, 1 Cr at 2.02 Å
   O: 3 Fe at 1.92–2.13 Å, 1 Cr at 2.07 Å
   O: 1 Cr at 1.85 Å, 2 Fe at 1.89–1.96 Å
   O: 1 Cr at 1.76 Å, 2 Fe at 1.96–2.03 Å
   O: 2 Cr at 1.94 Å, 2 Fe at 2.12–2.18 Å

---

# Polymorphs of Li2Cr2FeO6 (±1.7 kcal/mol)

A) P-1, 104.5 Å³ per formula unit, energy above the lowest 0.0 kcal/mol; a = 6.493 Å, b = 6.501 Å, c = 8.319 Å, α = 70.8 °, β = 70.9 °, γ = 83.1 °
   Li: 6 O at 2.03–2.29 Å
   Cr: 6 O at 1.92–2.01 Å
   Fe: 6 O at 1.86–2.15 Å
   O: 0 to 2 Fe at 1.86–2.15 Å, 1 to 3 Cr at 1.92–2.01 Å, 2 Li at 2.03–2.29 Å

B) P1, 107.6 Å³ per formula unit, energy above the lowest 4.2 kcal/mol; a = 5.006 Å, b = 5.016 Å, c = 9.949 Å, α = 86.2 °, β = 83.6 °, γ = 60.1 °
   Li: 5 O at 1.99–2.21 Å
   Cr: 6 O at 1.85–1.99 Å
   Fe: 6 O at 1.95–2.07 Å
   O: 2 Cr at 1.85–1.99 Å, 1 Fe at 1.95–2.07 Å, 1 to 2 Li at 1.99–2.21 Å

---

# Polymorphs of Li11Cr3Fe3O16 (±20 kJ/mol)

1) P1, 281.9 Å³ per formula unit, energy above the lowest 0.0 kJ/mol
   Li: 4 to 6 O at 1.79–2.42 Å
   Cr: 6 O at 1.81–2.04 Å
   Fe: 6 O at 1.86–2.14 Å
   O: 0 to 2 Cr at 1.81–2.04 Å, 2 to 5 Li at 1.79–2.42 Å, 0 to 2 Fe at 1.86–2.14 Å
2) P1, 283.7 Å³ per formula unit, energy above the lowest 27.2 kJ/mol
   Li: 4 to 6 O at 1.79–2.48 Å
   Cr: 6 O at 1.84–2.01 Å
   Fe: 6 O at 1.84–2.12 Å
   O: 0 to 2 Cr at 1.84–2.01 Å, 2 to 5 Li at 1.79–2.48 Å, 0 to 2 Fe at 1.84–2.12 Å